Crystal structure (calculated, machine-learned potential, ±0.7 kcal/mol per atom)

### Na10YNb7Si12O48
Space group P1 (No. 1), 234 atoms in the conventional cell
Cell: a = 8.960 Å, b = 15.481 Å, c = 21.958 Å, α = 89.98 °, β = 89.96 °, γ = 89.96 °
Na: neighbours 6 to 8 O at 2.32–3.02 Å
Y: neighbours 6 O at 2.15–2.29 Å
Nb: neighbours 6 O at 1.87–2.07 Å
Si: neighbours 4 O at 1.59–1.67 Å
O: neighbours 1 Si at 1.59–1.67 Å, 0 to 1 Nb at 1.87–2.07 Å, 0 to 3 Na at 2.32–3.02 Å, 0 to 1 Y at 2.15–2.29 Å
Volume 1015.2 Å³ per formula unit, formation energy −5240 kcal/mol